Relaxed crystal structures (computed, ±0.7 kcal/mol per atom)

NdIO
Space group P4/nmm (No. 129), 6 atoms in the conventional cell, origin choice 2
Cell: a = 4.028 Å, c = 9.116 Å
Nd ×2 at 0.7500 0.7500 0.1271; neighbours 4 O at 2.32 Å, 5 I at 3.39–4.16 Å
I ×2 at 0.7500 0.7500 0.6704; neighbours 5 Nd at 3.39–4.16 Å
O ×2 at 0.7500 0.2500 0.0000; neighbours 4 Nd at 2.32 Å
Volume 73.9 Å³ per formula unit, formation energy −209 kcal/mol
Same arrangement of atoms: SmIO, LaIO

---

MgTi2O4
Space group Cmcm (No. 63), 28 atoms in the conventional cell
Cell: a = 2.870 Å, b = 9.616 Å, c = 9.862 Å
Mg ×4 at 0.0000 0.1177 0.7500; neighbours 6 O at 2.06–2.20 Å
Ti ×8 at 0.0000 0.3718 0.5705; neighbours 6 O at 1.98–2.07 Å, 3 Ti at 2.83–2.87 Å
O ×8 at 0.5000 0.2238 0.8834; neighbours 3 Ti at 2.06 Å, 2 Mg at 2.20 Å
O ×4 at 0.5000 0.5000 0.0000; neighbours 4 Ti at 2.02 Å
O ×4 at 0.5000 0.0366 0.2500; neighbours 2 Ti at 1.98 Å, 2 Mg at 2.06 Å
Volume 68.0 Å³ per formula unit, formation energy −500 kcal/mol